## Relaxed crystal structure (calculated, machine-learned potential, ±0.05 eV per atom)

### BaMg2N2
Space group I4/mcm (No. 140), 20 atoms in the conventional cell
Cell: a = 6.821 Å, c = 7.662 Å
Ba ×4 at 0.5000 0.5000 0.2500; neighbours 8 N at 3.18 Å
Mg ×8 at 0.3717 0.8717 0.5000; neighbours 3 N at 1.97–2.04 Å
N ×8 at 0.8320 0.3320 0.5000; neighbours 3 Mg at 1.97–2.04 Å, 4 Ba at 3.18 Å
Volume 89.1 Å³ per formula unit, formation energy −2.94 eV per formula unit


## Relaxed crystal structures (±0.03 eV/atom)

### Bi3ClO4
Space group C2/c (No. 15), 32 atoms in the conventional cell
Cell: a = 19.160 Å, b = 5.608 Å, c = 5.673 Å, β = 105.20 °
Bi ×8 at 0.6473 0.2932 0.9340; neighbours 3 O at 2.09–2.11 Å, 2 Cl at 3.19–3.31 Å
Bi ×4 at 0.0000 0.7069 0.2500; neighbours 8 O at 2.19–2.85 Å
Cl ×4 at 0.7500 0.7500 0.0000; neighbours 4 Bi at 3.19–3.31 Å
O ×8 at 0.9349 0.5680 0.5191; neighbours 3 Bi at 2.09–2.34 Å
O ×8 at 0.9063 0.9607 0.8925; neighbours 4 Bi at 2.09–2.85 Å
Volume 147.1 Å³ per formula unit, formation energy -1.247 eV/atom

### Na4CuO3
Space group Cc (No. 9), 32 atoms in the conventional cell
Cell: a = 11.109 Å, b = 5.684 Å, c = 8.012 Å, β = 114.13 °
Na ×4 at 0.0193 0.7812 0.8991; neighbours 4 O at 2.34–2.48 Å
Na ×4 at 0.4399 0.8310 0.7118; neighbours 4 O at 2.26–2.71 Å
Na ×4 at 0.2116 0.1494 0.8093; neighbours 3 O at 2.21–2.26 Å
Na ×4 at 0.1151 0.6549 0.6188; neighbours 4 O at 2.26–2.33 Å
Cu ×4 at 0.3475 0.6440 0.9970; neighbours 3 O at 1.84–1.89 Å
O ×4 at 0.3953 0.9484 0.9533; neighbours 1 Cu at 1.88 Å, 5 Na at 2.21–2.48 Å
O ×4 at 0.1832 0.5064 0.9133; neighbours 1 Cu at 1.84 Å, 5 Na at 2.26–2.71 Å
O ×4 at 0.0137 0.9919 0.6391; neighbours 1 Cu at 1.89 Å, 5 Na at 2.25–2.38 Å
Volume 115.4 Å³ per formula unit, formation energy -1.315 eV/atom